Relaxed crystal structures (calculated, ±0.05 eV/atom)

### RbAgP2O6
Space group P2_1/c (No. 14), 40 atoms in the conventional cell
Cell: a = 6.135 Å, b = 13.321 Å, c = 7.466 Å, β = 95.84 °
Rb ×4; neighbours 11 O at 2.80–3.69 Å
Ag ×4; neighbours 5 O at 2.32–2.52 Å
P ×4; neighbours 4 O at 1.48–1.61 Å
P ×4; neighbours 4 O at 1.48–1.61 Å
O ×4; neighbours 1 P at 1.48 Å, 1 Ag at 2.40 Å, 2 Rb at 3.00 Å
O ×4; neighbours 1 P at 1.48 Å, 1 Ag at 2.42 Å, 2 Rb at 2.80–2.92 Å
O ×4; neighbours 1 P at 1.48 Å, 1 Ag at 2.32 Å, 2 Rb at 2.87–3.57 Å
O ×4; neighbours 2 P at 1.61 Å, 2 Rb at 3.21–3.60 Å
O ×4; neighbours 1 P at 1.49 Å, 2 Ag at 2.51 Å, 1 Rb at 2.83 Å
O ×4; neighbours 2 P at 1.60 Å, 2 Rb at 3.31–3.69 Å
Volume 151.8 Å³ per formula unit, formation energy -2.201 eV/atom

### BaLu2S4
Space group Pnma (No. 62), 28 atoms in the conventional cell
Cell: a = 12.065 Å, b = 3.943 Å, c = 14.240 Å
Ba ×4; neighbours 8 S at 3.15–3.31 Å
Lu ×4; neighbours 6 S at 2.64–2.71 Å
Lu ×4; neighbours 6 S at 2.66–2.72 Å
S ×4; neighbours 3 Lu at 2.66–2.71 Å, 2 Ba at 3.29–3.31 Å
S ×4; neighbours 3 Lu at 2.68–2.70 Å, 2 Ba at 3.15 Å
S ×4; neighbours 3 Lu at 2.71 Å, 2 Ba at 3.23 Å
S ×4; neighbours 3 Lu at 2.64–2.69 Å, 2 Ba at 3.16 Å
Volume 169.4 Å³ per formula unit, formation energy -2.469 eV/atom

### Sc2GaN3
Space group C2/c (No. 15), 48 atoms in the conventional cell
Cell: a = 5.486 Å, b = 9.697 Å, c = 10.906 Å, β = 96.52 °
Sc ×8; neighbours 6 N at 2.06–2.93 Å
Sc ×8; neighbours 6 N at 2.09–2.73 Å
Ga ×8; neighbours 4 N at 1.90–1.93 Å
N ×4; neighbours 2 Ga at 1.93 Å, 4 Sc at 2.27–2.73 Å
N ×8; neighbours 1 Ga at 1.90 Å, 4 Sc at 2.09–2.93 Å
N ×8; neighbours 1 Ga at 1.92 Å, 4 Sc at 2.06–2.35 Å
N ×4; neighbours 2 Ga at 1.91 Å, 4 Sc at 2.37–2.56 Å
Volume 72.1 Å³ per formula unit, formation energy -1.248 eV/atom

### GdAl3C3
Space group P6_3/mmc (No. 194), 14 atoms in the conventional cell
Cell: a = 3.430 Å, c = 17.349 Å
Gd ×2; neighbours 6 C at 2.57 Å, 6 Al at 3.06 Å, 6 Gd at 3.43 Å
Al ×4; neighbours 4 C at 2.00–2.10 Å, 3 Al at 2.81 Å, 3 Gd at 3.06 Å
Al ×2; neighbours 3 C at 1.98 Å, 6 Al at 2.81 Å
C ×4; neighbours 3 Al at 2.10 Å, 3 Gd at 2.57 Å
C ×2; neighbours 5 Al at 1.98–2.00 Å
Volume 88.4 Å³ per formula unit, formation energy -0.433 eV/atom
Same arrangement of atoms: ErAl3C3, TbAl3C3, YAl3C3, HoAl3C3